## EBiTe3, E = Sm, Tb, Ho, Tm and Lu, space group R3m (No. 160) (calculated, from a machine-learned potential, ±0.03 eV per atom)

compound,a (Å),c (Å),volume per formula unit (Å³),formation energy from the elements (eV per formula unit)
SmBiTe3,4.382,30.820,170.9,-4.36
TbBiTe3,4.342,30.846,167.8,-4.38
HoBiTe3,4.337,30.718,166.8,-4.43
TmBiTe3,4.317,30.735,165.4,-4.37
LuBiTe3,4.295,30.673,163.3,-4.25